Relaxed crystal structures (calculated, ±1.2 kcal/mol per atom)

### Ce2WO6
Space group C2/c (No. 15), 72 atoms in the conventional cell
Cell: a = 16.681 Å, b = 11.412 Å, c = 5.551 Å, β = 107.49 °
Ce ×4 at 0.0000 0.3689 0.7500
Ce ×4 at 0.0000 0.8887 0.7500
Ce ×8 at 0.6743 0.6159 0.8885
W ×8 at 0.8472 0.6476 0.5626
O ×8 at 0.0781 0.2402 0.5814
O ×8 at 0.8951 0.7213 0.8649
O ×8 at 0.7705 0.5539 0.6395
O ×8 at 0.2306 0.2953 0.7249
O ×8 at 0.9187 0.5373 0.5187
O ×8 at 0.5925 0.5137 0.0778
Volume 126.0 Å³ per formula unit, formation energy -677 kcal/mol

### BiNbO4
Space group Pnna (No. 52), 24 atoms in the conventional cell
Cell: a = 5.668 Å, b = 11.688 Å, c = 4.974 Å
Nb ×4 at 0.8461 0.2500 0.7500
Bi ×4 at 0.7500 0.0000 0.2814
O ×8 at 0.9161 0.4020 0.9146
O ×8 at 0.1394 0.3055 0.5046
Volume 82.4 Å³ per formula unit, formation energy -308 kcal/mol

### ErFe4B
Space group P6/mmm (No. 191), 12 atoms in the conventional cell
Cell: a = 5.044 Å, c = 7.033 Å
Er ×1 at 0.0000 0.0000 0.0000
Er ×1 at 0.0000 0.0000 0.5000
Fe ×2 at 0.3333 0.6667 0.0000
Fe ×6 at 0.0000 0.5000 0.7145
B ×2 at 0.3333 0.6667 0.5000
Volume 77.5 Å³ per formula unit, formation energy -26 kcal/mol
Same arrangement of atoms: EuPt4B, EuNi4B, TmFe4B, SmNi4B

### CsRb2K
Space group Fm-3m (No. 225), 16 atoms in the conventional cell
Cell: a = 11.070 Å
Cs ×4 at 0.5000 0.0000 0.0000
K ×4 at 0.0000 0.0000 0.0000
Rb ×8 at 0.2500 0.7500 0.7500
Volume 339.1 Å³ per formula unit, formation energy 0 kcal/mol
Same arrangement of atoms: SrCaTl2, NdErTl2, LaCeZn2, YbAu2Pb

### Yb3DySb3
Space group Cc (No. 9), 28 atoms in the conventional cell
Cell: a = 9.311 Å, b = 13.109 Å, c = 8.078 Å, β = 125.16 °
Yb ×4 at 0.3197 0.3219 0.4954
Yb ×4 at 0.0036 0.5008 0.1475
Yb ×4 at 0.1037 0.7488 0.3575
Dy ×4 at 0.0734 0.9262 0.9998
Sb ×4 at 0.7461 0.3793 0.7501
Sb ×4 at 0.3202 0.5607 0.6286
Sb ×4 at 0.9331 0.6894 0.8713
Volume 201.5 Å³ per formula unit, formation energy -199 kcal/mol

### ZrO2
Space group P4/n (No. 85), 30 atoms in the conventional cell, origin choice 2
Cell: a = 8.029 Å, c = 5.005 Å
Zr ×8 at 0.0762 0.8833 0.7536
Zr ×2 at 0.2500 0.2500 0.8218
O ×8 at 0.0446 0.1420 0.6138
O ×8 at 0.0431 0.3393 0.0767
O ×2 at 0.2500 0.7500 0.5000
O ×2 at 0.2500 0.7500 0.0000
Volume 32.3 Å³ per formula unit, formation energy -260 kcal/mol
Same arrangement of atoms: SrBr2, EuBr2

### Na5ZnZr3SiP5O24
Space group P1 (No. 1), 117 atoms in the conventional cell
Cell: a = 8.925 Å, b = 8.942 Å, c = 22.196 Å, α = 90.33 °, β = 90.01 °, γ = 119.93 °
Na: neighbours 5 to 8 O at 2.26–3.04 Å
Zr: neighbours 6 O at 1.95–2.20 Å
Zn: neighbours 4 to 6 O at 1.94–2.28 Å
Si: neighbours 4 O at 1.60–1.64 Å
P: neighbours 4 O at 1.49–1.58 Å
O: neighbours 0 to 1 P at 1.49–1.58 Å, 0 to 1 Zn at 1.94–2.28 Å, 0 to 3 Na at 2.26–3.04 Å, 0 to 1 Zr at 1.95–2.20 Å, 0 to 1 Si at 1.60–1.64 Å
Volume 511.8 Å³ per formula unit, formation energy -2582 kcal/mol

### TiTaNi6
Space group P-6m2 (No. 187), 8 atoms in the conventional cell
Cell: a = 5.105 Å, c = 4.214 Å
Ta ×1 at 0.0000 0.0000 0.5000
Ti ×1 at 0.6667 0.3333 0.0000
Ni ×3 at 0.0074 0.5037 0.5000
Ni ×3 at 0.6571 0.8285 0.0000
Volume 95.1 Å³ per formula unit, formation energy -74 kcal/mol


Relaxed crystal structures (±0.05 eV per atom)

### CrSb2O6
Space group C2/m (No. 12), 18 atoms in the conventional cell
Cell: a = 5.133 Å, b = 9.079 Å, c = 4.580 Å, β = 93.43 °
Cr ×2 at 0.5000 0.5000 0.5000; neighbours 6 O at 2.09–2.29 Å
Sb ×4 at 0.5000 0.1669 0.0000; neighbours 6 O at 1.97–1.99 Å
O ×8 at 0.3103 0.3213 0.7678; neighbours 2 Sb at 1.97 Å, 1 Cr at 2.29 Å
O ×4 at 0.3444 0.0000 0.7669; neighbours 2 Sb at 1.99 Å, 1 Cr at 2.09 Å
Volume 106.5 Å³ per formula unit, formation energy -15.02 eV per formula unit

### Li2MnOF3
Space group Pmc2_1 (No. 26), 14 atoms in the conventional cell
Cell: a = 2.815 Å, b = 4.868 Å, c = 10.035 Å
Li ×2 at 0.5000 0.7448 0.2765; neighbours 5 F at 1.95–2.07 Å, 1 O at 2.19 Å
Li ×2 at 0.5000 0.2549 0.2079; neighbours 1 O at 1.90 Å, 4 F at 1.92–2.12 Å
Mn ×2 at 0.0000 0.2703 0.5056; neighbours 2 O at 1.84 Å, 4 F at 1.97–2.20 Å, 2 Mn at 2.82 Å
O ×2 at 0.5000 0.4562 0.5809; neighbours 2 Mn at 1.84 Å, 2 Li at 1.90–2.19 Å
F ×2 at 0.0000 0.4824 0.3204; neighbours 4 Li at 1.95–2.12 Å, 1 Mn at 2.13 Å
F ×2 at 0.0000 0.9918 0.1846; neighbours 4 Li at 1.92–2.07 Å, 1 Mn at 2.20 Å
F ×2 at 0.5000 0.9595 0.9242; neighbours 2 Mn at 1.97 Å, 1 Li at 2.07 Å
Volume 68.8 Å³ per formula unit, formation energy -19.38 eV per formula unit

### Pr7Rh3
Space group P6_3mc (No. 186), 20 atoms in the conventional cell
Cell: a = 9.978 Å, c = 6.286 Å
Pr ×2 at 0.6667 0.3333 0.5394; neighbours 3 Rh at 2.89 Å, 12 Pr at 3.57–3.91 Å
Pr ×6 at 0.8756 0.7511 0.7572; neighbours 4 Rh at 2.89–3.65 Å, 11 Pr at 3.66–3.86 Å
Pr ×6 at 0.4603 0.9206 0.5551; neighbours 4 Rh at 2.86–3.52 Å, 11 Pr at 3.43–3.91 Å
Rh ×6 at 0.1885 0.3770 0.8104; neighbours 9 Pr at 2.86–3.65 Å
Volume 271.0 Å³ per formula unit, formation energy -5.10 eV per formula unit
Same arrangement of atoms: Th7Fe3, Sm7Pd3, La7Pt3, Y7Rh3

### NaFe11O17
Space group P6_3mc (No. 186), 58 atoms in the conventional cell
Cell: a = 5.904 Å, c = 23.637 Å
Na ×2 at 0.3333 0.6667 0.7302; neighbours 3 O at 2.52 Å
Fe ×6 at 0.6661 0.8331 0.6064; neighbours 6 O at 1.92–2.10 Å
Fe ×6 at 0.6654 0.8327 0.8939; neighbours 6 O at 1.91–2.13 Å
Fe ×2 at 0.3333 0.6667 0.1752; neighbours 4 O at 1.77–1.88 Å
Fe ×2 at 0.3333 0.6667 0.0252; neighbours 4 O at 1.88–1.90 Å
Fe ×2 at 0.0000 0.0000 0.0003; neighbours 6 O at 1.99–2.02 Å
Fe ×2 at 0.3333 0.6667 0.3256; neighbours 4 O at 1.78–1.87 Å
Fe ×2 at 0.3333 0.6667 0.4752; neighbours 4 O at 1.90 Å
O ×6 at 0.6853 0.8426 0.0516; neighbours 4 Fe at 1.90–2.10 Å
O ×6 at 0.5039 0.0079 0.3539; neighbours 3 Fe at 1.87–1.93 Å
O ×6 at 0.4929 0.9859 0.6489; neighbours 3 Fe at 1.88–1.95 Å, 1 Na at 2.52 Å
O ×6 at 0.6867 0.8433 0.4503; neighbours 4 Fe at 1.90–2.13 Å
O ×2 at 0.3333 0.6667 0.2502; neighbours 2 Fe at 1.77 Å
O ×2 at 0.0000 0.0000 0.1432; neighbours 3 Fe at 1.92 Å
O ×2 at 0.0000 0.0000 0.3580; neighbours 3 Fe at 1.91 Å
O ×2 at 0.3333 0.6667 0.5554; neighbours 4 Fe at 1.90–2.08 Å
O ×2 at 0.3333 0.6667 0.9458; neighbours 4 Fe at 1.88–2.09 Å
Volume 356.7 Å³ per formula unit, formation energy -48.88 eV per formula unit

### ScVRu2
Space group Fm-3m (No. 225), 16 atoms in the conventional cell
Cell: a = 6.162 Å
Sc ×4 at 0.0000 0.0000 0.0000; neighbours 8 Ru at 2.67 Å, 6 V at 3.08 Å
V ×4 at 0.5000 0.5000 0.5000; neighbours 8 Ru at 2.67 Å, 6 Sc at 3.08 Å
Ru ×8 at 0.2500 0.2500 0.2500; neighbours 4 Sc at 2.67 Å, 4 V at 2.67 Å, 6 Ru at 3.08 Å
Volume 58.5 Å³ per formula unit, formation energy -1.89 eV per formula unit
Same arrangement of atoms: BeNbRu2, Ba2SrNp, MnRh2In, NbMo2Re

### NaBSi3O8
Space group P-1 (No. 2), 26 atoms in the conventional cell
Cell: a = 6.790 Å, b = 7.164 Å, c = 7.410 Å, α = 115.42 °, β = 100.66 °, γ = 107.06 °
Na ×2 at 0.1331 0.2633 0.2485; neighbours 7 O at 2.35–2.85 Å
Si ×2 at 0.2094 0.8157 0.1961; neighbours 4 O at 1.60–1.62 Å
Si ×2 at 0.3187 0.8026 0.6012; neighbours 4 O at 1.59–1.63 Å
Si ×2 at 0.3534 0.5455 0.8184; neighbours 4 O at 1.60–1.64 Å
B ×2 at 0.2214 0.1726 0.8526; neighbours 4 O at 1.44–1.48 Å
O ×2 at 0.0033 0.1428 0.8729; neighbours 1 B at 1.48 Å, 1 Si at 1.60 Å, 2 Na at 2.42–2.45 Å
O ×2 at 0.2743 0.5701 0.6095; neighbours 2 Si at 1.63 Å, 1 Na at 2.38 Å
O ×2 at 0.2117 0.9418 0.7510; neighbours 1 B at 1.47 Å, 1 Si at 1.59 Å, 1 Na at 2.37 Å
O ×2 at 0.2342 0.6487 0.9816; neighbours 2 Si at 1.60 Å
O ×2 at 0.2716 0.2779 0.7286; neighbours 1 B at 1.44 Å, 1 Si at 1.60 Å
O ×2 at 0.2024 0.7087 0.3495; neighbours 2 Si at 1.62 Å, 1 Na at 2.81 Å
O ×2 at 0.3830 0.3119 0.0741; neighbours 1 B at 1.48 Å, 1 Si at 1.61 Å, 1 Na at 2.35 Å
O ×2 at 0.4185 0.0616 0.3252; neighbours 2 Si at 1.61 Å, 1 Na at 2.85 Å
Volume 145.2 Å³ per formula unit, formation energy -39.19 eV per formula unit

### CdAsP
Space group I2_12_12_1 (No. 24), 12 atoms in the conventional cell
Cell: a = 4.573 Å, b = 7.502 Å, c = 8.045 Å
Cd ×4 at 0.1318 0.5000 0.7500; neighbours 2 P at 2.59 Å, 2 As at 2.69 Å
As ×4 at 0.2500 0.9457 0.0000; neighbours 2 P at 2.33 Å, 2 Cd at 2.69 Å
P ×4 at 0.5000 0.7500 0.8259; neighbours 2 As at 2.33 Å, 2 Cd at 2.59 Å
Volume 69.0 Å³ per formula unit, formation energy -0.31 eV per formula unit

### Ba2CeVO6
Space group I4/mmm (No. 139), 20 atoms in the conventional cell
Cell: a = 5.917 Å, c = 8.246 Å
Ba ×4 at 0.5000 0.0000 0.7500; neighbours 12 O at 2.94–2.97 Å
Ce ×2 at 0.5000 0.5000 0.5000; neighbours 6 O at 2.18–2.27 Å
V ×2 at 0.5000 0.5000 0.0000; neighbours 6 O at 1.85–2.00 Å
O ×8 at 0.7389 0.2611 0.0000; neighbours 1 V at 2.00 Å, 1 Ce at 2.18 Å, 4 Ba at 2.94 Å
O ×4 at 0.0000 0.0000 0.7246; neighbours 1 V at 1.85 Å, 1 Ce at 2.27 Å, 4 Ba at 2.97 Å
Volume 144.3 Å³ per formula unit, formation energy -32.14 eV per formula unit
Same arrangement of atoms: Sr2SnVO6, K2LiPdF6, Cs2GaAuI6, Na2LiMnF6